Crystal structures (computed, from a machine-learned potential, ±0.05 eV/atom)

Mg3Si2
Space group P-1 (No. 2), 20 atoms in the conventional cell
Cell: a = 5.316 Å, b = 5.969 Å, c = 12.532 Å, α = 100.81 °, β = 94.89 °, γ = 95.47 °
Mg ×2 at 0.4231 0.2302 0.9882
Mg ×2 at 0.0100 0.5419 0.8859
Mg ×2 at 0.8253 0.9189 0.2605
Mg ×2 at 0.1611 0.2405 0.4979
Mg ×2 at 0.3042 0.7324 0.3546
Mg ×2 at 0.6936 0.8142 0.7479
Si ×2 at 0.4810 0.4602 0.8200
Si ×2 at 0.8911 0.1027 0.9356
Si ×2 at 0.8402 0.4222 0.3148
Si ×2 at 0.6324 0.1737 0.4273
Volume 96.7 Å³ per formula unit, formation energy -0.002 eV/atom

Mg9Si5
Space group P1 (No. 1), 28 atoms in the conventional cell
Cell: a = 7.086 Å, b = 7.188 Å, c = 12.902 Å, α = 96.86 °, β = 97.52 °, γ = 119.47 °
Mg ×1 at 0.9189 0.1513 0.3476
Mg ×1 at 0.9702 0.8820 0.5171
Mg ×1 at 0.4837 0.5453 0.3606
Mg ×1 at 0.2056 0.5996 0.5295
Mg ×1 at 0.2819 0.9269 0.3568
Mg ×1 at 0.7023 0.3276 0.4981
Mg ×1 at 0.4241 0.8367 0.8339
Mg ×1 at 0.7840 0.0352 0.0447
Mg ×1 at 0.6032 0.5487 0.8780
Mg ×1 at 0.2980 0.2834 0.0151
Mg ×1 at 0.9608 0.3689 0.8840
Mg ×1 at 0.0760 0.8088 0.0213
Mg ×1 at 0.6382 0.6667 0.6596
Mg ×1 at 0.5591 0.2123 0.2002
Mg ×1 at 0.1620 0.2981 0.6910
Mg ×1 at 0.8015 0.7138 0.1925
Mg ×1 at 0.5018 0.1502 0.6669
Mg ×1 at 0.0888 0.4838 0.1829
Si ×1 at 0.9204 0.9681 0.8591
Si ×1 at 0.6090 0.9219 0.5156
Si ×1 at 0.2969 0.2726 0.4995
Si ×1 at 0.1464 0.1310 0.1919
Si ×1 at 0.1205 0.9100 0.7366
Si ×1 at 0.4985 0.8210 0.2144
Si ×1 at 0.3769 0.6878 0.0167
Si ×1 at 0.7269 0.3842 0.0321
Si ×1 at 0.8975 0.5451 0.3571
Si ×1 at 0.9474 0.5189 0.6973
Volume 277.1 Å³ per formula unit, formation energy -0.063 eV/atom

MgSi2
Space group Cm (No. 8), 24 atoms in the conventional cell
Cell: a = 10.343 Å, b = 3.691 Å, c = 11.979 Å, β = 105.40 °
Mg ×2 at 0.1507 0.0000 0.8758
Mg ×2 at 0.7853 0.0000 0.1221
Mg ×2 at 0.7222 0.5000 0.3175
Mg ×2 at 0.0163 0.5000 0.6325
Si ×2 at 0.5687 0.5000 0.0918
Si ×2 at 0.8756 0.0000 0.9272
Si ×2 at 0.7354 0.5000 0.6589
Si ×2 at 0.9118 0.0000 0.4176
Si ×2 at 0.9252 0.5000 0.8236
Si ×2 at 0.5014 0.0000 0.1926
Si ×2 at 0.5482 0.0000 0.3996
Si ×2 at 0.7610 0.0000 0.5409
Volume 55.1 Å³ per formula unit, formation energy 0.095 eV/atom

MgSi2
Space group R-3m (No. 166), 9 atoms in the conventional cell
Cell: a = 3.711 Å, c = 14.348 Å
Mg ×3 at 0.0000 0.0000 0.5000
Si ×6 at 0.3333 0.6667 0.3688
Volume 57.0 Å³ per formula unit, formation energy 0.032 eV/atom